# Crystal structures (calculated, ±0.05 eV per atom)

LiCrP4O12
Space group P2_1/c (No. 14), 72 atoms in the conventional cell
Cell: a = 7.455 Å, b = 8.642 Å, c = 14.371 Å, β = 110.29 °
Li ×4; neighbours 3 O at 1.85–2.01 Å
Cr ×4; neighbours 6 O at 1.93–2.01 Å
P ×4; neighbours 4 O at 1.48–1.60 Å
P ×4; neighbours 4 O at 1.49–1.59 Å
P ×4; neighbours 4 O at 1.47–1.59 Å
P ×4; neighbours 4 O at 1.46–1.62 Å
O ×4; neighbours 1 P at 1.47 Å, 2 Li at 1.93–2.01 Å
O ×4; neighbours 2 P at 1.58 Å
O ×4; neighbours 2 P at 1.59 Å
O ×4; neighbours 1 P at 1.50 Å, 1 Cr at 2.01 Å
O ×4; neighbours 1 P at 1.49 Å, 1 Cr at 1.97 Å
O ×4; neighbours 2 P at 1.59 Å
O ×4; neighbours 1 P at 1.48 Å, 1 Cr at 1.97 Å
O ×4; neighbours 1 P at 1.49 Å, 1 Cr at 1.95 Å
O ×4; neighbours 2 P at 1.56–1.62 Å
O ×4; neighbours 1 P at 1.49 Å, 1 Cr at 1.93 Å
O ×4; neighbours 1 P at 1.46 Å, 1 Li at 1.85 Å
O ×4; neighbours 1 P at 1.49 Å, 1 Cr at 1.99 Å
Volume 217.1 Å³ per formula unit, formation energy -43.74 eV per formula unit

---

LiMn2B2O6
Space group P1 (No. 1), 33 atoms in the conventional cell
Cell: a = 5.181 Å, b = 5.682 Å, c = 11.982 Å, α = 92.20 °, β = 101.53 °, γ = 90.37 °
Li ×1; neighbours 4 O at 1.83–2.01 Å
Li ×1; neighbours 4 O at 1.86–1.96 Å
Li ×1; neighbours 4 O at 1.92–2.08 Å
Mn ×1; neighbours 5 O at 1.88–2.06 Å
Mn ×1; neighbours 5 O at 2.06–2.17 Å
Mn ×1; neighbours 5 O at 1.89–2.04 Å
Mn ×1; neighbours 5 O at 2.03–2.27 Å
Mn ×1; neighbours 5 O at 1.91–2.03 Å
Mn ×1; neighbours 6 O at 2.04–2.69 Å
B ×1; neighbours 3 O at 1.36–1.40 Å
B ×1; neighbours 3 O at 1.33–1.42 Å
B ×1; neighbours 3 O at 1.36–1.38 Å
B ×1; neighbours 3 O at 1.34–1.40 Å
B ×1; neighbours 3 O at 1.37–1.40 Å
B ×1; neighbours 3 O at 1.33–1.40 Å
O ×1; neighbours 1 B at 1.40 Å, 2 Mn at 1.96–2.06 Å, 1 Li at 2.01 Å
O ×1; neighbours 1 B at 1.42 Å, 2 Mn at 1.95–2.20 Å, 1 Li at 1.98 Å
O ×1; neighbours 1 B at 1.36 Å, 1 Li at 1.86 Å, 1 Mn at 1.95 Å
O ×1; neighbours 1 B at 1.33 Å, 1 Li at 1.83 Å, 1 Mn at 2.06 Å
O ×1; neighbours 1 B at 1.40 Å, 1 Li at 1.94 Å, 2 Mn at 2.04–2.14 Å
O ×1; neighbours 1 B at 1.38 Å, 1 Li at 1.92 Å, 2 Mn at 1.98–2.28 Å
O ×1; neighbours 1 B at 1.39 Å, 2 Mn at 1.91–2.15 Å
O ×1; neighbours 1 B at 1.40 Å, 2 Mn at 1.88–2.14 Å
O ×1; neighbours 1 B at 1.36 Å, 1 Mn at 1.89 Å, 1 Li at 2.00 Å
O ×1; neighbours 1 B at 1.34 Å, 1 Li at 1.92 Å, 1 Mn at 2.03 Å
O ×1; neighbours 1 B at 1.38 Å, 2 Mn at 1.96–2.08 Å
O ×1; neighbours 1 B at 1.37 Å, 2 Mn at 2.03–2.10 Å
O ×1; neighbours 1 B at 1.39 Å, 2 Mn at 1.91–2.07 Å
O ×1; neighbours 1 B at 1.39 Å, 3 Mn at 1.90–2.69 Å
O ×1; neighbours 1 B at 1.37 Å, 1 Li at 1.92 Å, 1 Mn at 1.98 Å
O ×1; neighbours 1 B at 1.33 Å, 1 Li at 1.96 Å, 1 Mn at 2.04 Å
O ×1; neighbours 1 B at 1.40 Å, 2 Mn at 1.96–2.17 Å, 1 Li at 2.04 Å
O ×1; neighbours 1 B at 1.38 Å, 2 Mn at 2.06–2.23 Å, 1 Li at 2.08 Å
Volume 115.1 Å³ per formula unit, formation energy -26.10 eV per formula unit

---

NaSe4O12
Space group Pc (No. 7), 34 atoms in the conventional cell
Cell: a = 6.116 Å, b = 5.426 Å, c = 16.653 Å, β = 97.85 °
Na ×2; neighbours 6 O at 2.35–2.53 Å
Se ×2; neighbours 4 O at 1.59–1.78 Å
Se ×2; neighbours 4 O at 1.58–1.78 Å
Se ×2; neighbours 4 O at 1.61–2.08 Å
Se ×2; neighbours 4 O at 1.58–1.79 Å
O ×2; neighbours 1 Se at 1.60 Å, 1 Na at 2.36 Å
O ×2; neighbours 1 Se at 1.59 Å, 1 Na at 2.45 Å
O ×2; neighbours 2 Se at 1.78 Å
O ×2; neighbours 2 Se at 1.73–1.79 Å
O ×2; neighbours 1 Se at 1.59 Å, 1 Na at 2.53 Å
O ×2; neighbours 1 Se at 1.58 Å
O ×2; neighbours 1 Se at 1.61 Å, 1 Na at 2.47 Å
O ×2; neighbours 1 Se at 1.62 Å, 1 Na at 2.38 Å
O ×2; neighbours 2 Se at 1.68–2.08 Å
O ×2; neighbours 1 Se at 1.58 Å
O ×2; neighbours 2 Se at 1.69–2.00 Å
O ×2; neighbours 1 Se at 1.59 Å, 1 Na at 2.35 Å
Volume 273.7 Å³ per formula unit, formation energy -11.20 eV per formula unit

---

Hf3Pt
Space group Pm-3m (No. 221), 4 atoms in the conventional cell
Cell: a = 4.268 Å
Hf ×3; neighbours 14 Hf at 3.02–4.27 Å, 4 Pt at 3.02 Å
Pt ×1; neighbours 12 Hf at 3.02 Å
Volume 77.8 Å³ per formula unit, formation energy -1.59 eV per formula unit

---

ErHg2
Space group P6/mmm (No. 191), 3 atoms in the conventional cell
Cell: a = 4.796 Å, c = 3.391 Å
Er ×1; neighbours 12 Hg at 3.25 Å, 2 Er at 3.39 Å
Hg ×2; neighbours 3 Hg at 2.77 Å, 6 Er at 3.25 Å
Volume 67.6 Å³ per formula unit, formation energy -1.74 eV per formula unit

---

Ca5W5Si6O17
Space group P1 (No. 1), 33 atoms in the conventional cell
Cell: a = 6.668 Å, b = 6.817 Å, c = 12.372 Å, α = 77.00 °, β = 89.90 °, γ = 62.66 °
Ca ×1; neighbours 6 O at 2.23–2.89 Å
Ca ×1; neighbours 8 O at 2.36–3.08 Å
Ca ×1; neighbours 6 O at 2.26–2.49 Å
Ca ×1; neighbours 6 O at 2.23–2.72 Å
Ca ×1; neighbours 3 O at 2.31–2.41 Å
Si ×1; neighbours 4 O at 1.60–1.68 Å
Si ×1; neighbours 4 O at 1.61–1.64 Å
Si ×1; neighbours 4 O at 1.61–1.65 Å
Si ×1; neighbours 4 O at 1.60–1.70 Å
Si ×1; neighbours 2 O at 1.67–1.81 Å, 2 W at 2.43–2.49 Å
Si ×1; neighbours 4 O at 1.59–1.71 Å
W ×1; neighbours 1 O at 1.95 Å, 1 Si at 2.43 Å, 3 W at 2.47–2.65 Å
W ×1; neighbours 1 O at 2.33 Å, 3 W at 2.44–2.64 Å, 1 Si at 2.49 Å
W ×1; neighbours 1 O at 2.05 Å, 3 W at 2.32–2.65 Å
W ×1; neighbours 3 O at 2.14–2.80 Å, 4 W at 2.44–2.81 Å
W ×1; neighbours 2 O at 2.00–2.22 Å, 3 W at 2.32–2.81 Å
O ×1; neighbours 1 Si at 1.61 Å, 1 W at 2.33 Å, 2 Ca at 2.41–2.43 Å
O ×1; neighbours 2 Si at 1.61 Å, 1 Ca at 3.08 Å
O ×1; neighbours 2 Si at 1.65–1.81 Å, 1 W at 2.14 Å
O ×1; neighbours 2 Si at 1.61–1.64 Å
O ×1; neighbours 3 W at 1.95–2.18 Å
O ×1; neighbours 1 Si at 1.62 Å, 3 Ca at 2.36–2.39 Å
O ×1; neighbours 2 Si at 1.62–1.68 Å, 1 Ca at 2.41 Å
O ×1; neighbours 1 Si at 1.61 Å, 3 Ca at 2.30–2.89 Å
O ×1; neighbours 2 Si at 1.62–1.67 Å, 1 W at 2.80 Å
O ×1; neighbours 1 Si at 1.65 Å, 1 W at 2.05 Å, 2 Ca at 2.37–2.72 Å
O ×1; neighbours 2 Si at 1.70–1.71 Å, 1 W at 2.22 Å
O ×1; neighbours 1 Si at 1.61 Å, 3 Ca at 2.36–2.41 Å
O ×1; neighbours 1 Si at 1.60 Å, 2 Ca at 2.37–2.44 Å
O ×1; neighbours 1 Si at 1.61 Å, 3 Ca at 2.35–2.42 Å
O ×1; neighbours 1 Si at 1.60 Å, 3 Ca at 2.23–2.54 Å
O ×1; neighbours 1 Si at 1.61 Å, 3 Ca at 2.26–2.48 Å
O ×1; neighbours 1 Si at 1.59 Å, 3 Ca at 2.23–2.86 Å
Volume 483.3 Å³ per formula unit, formation energy -75.79 eV per formula unit

---

Xe
Space group C2/m (No. 12), 4 atoms in the conventional cell
Cell: a = 4.365 Å, b = 7.388 Å, c = 8.172 Å, β = 105.43 °
Xe ×4
Volume 63.5 Å³ per formula unit, formation energy 0.02 eV per formula unit

---

Li5Mn4P8O28
Space group P1 (No. 1), 90 atoms in the conventional cell
Cell: a = 9.605 Å, b = 9.609 Å, c = 10.995 Å, α = 78.30 °, β = 89.27 °, γ = 89.31 °
Li: neighbours 4 to 5 O at 1.78–2.33 Å
Mn: neighbours 5 to 6 O at 1.86–2.67 Å
P: neighbours 4 O at 1.46–1.60 Å
O: neighbours 1 to 2 P at 1.46–1.60 Å, 0 to 2 Li at 1.78–2.33 Å, 0 to 2 Mn at 1.86–2.67 Å
Volume 496.8 Å³ per formula unit, formation energy -110.79 eV per formula unit